## Crystal structures of MoN2O4 (computed, ±5 kJ/mol)

A) P2_1/c, 90.2 Å³ per formula unit, energy above the lowest 0.0 kJ/mol; a = 5.415 Å, b = 8.989 Å, c = 8.843 Å, β = 123.0 °
   Mo: 5 O at 1.68–2.29 Å, 1 N at 2.19 Å
   N: 1 N at 1.25 Å, 1 O at 1.31–1.35 Å, 0 to 1 Mo at 2.19 Å
   O: 0 to 1 N at 1.31–1.35 Å, 1 to 2 Mo at 1.68–2.29 Å
B) P-1, 108.9 Å³ per formula unit, energy above the lowest 30.3 kJ/mol; a = 6.107 Å, b = 7.420 Å, c = 10.234 Å, α = 74.4 °, β = 78.5 °, γ = 81.6 °
   Mo: 5 to 6 O at 1.67–2.55 Å, 0 to 1 N at 2.69 Å
   N: 0 to 2 O at 1.32–1.45 Å, 0 to 1 N at 1.10 Å, 0 to 1 Mo at 2.69 Å
   O: 1 to 2 Mo at 1.67–2.55 Å, 0 to 1 N at 1.32–1.45 Å

---

## Crystal structures of MoO3 (±3 kJ/mol)

a) P2_1/m, 50.0 Å³ per formula unit, relative energy 0.0 kJ/mol
   Mo: 6 O at 1.67–2.31 Å
   O: 1 to 3 Mo at 1.67–2.31 Å

b) Pc, 52.5 Å³ per formula unit, relative energy 5.9 kJ/mol
   Mo: 6 O at 1.74–2.15 Å
   O: 2 Mo at 1.74–2.15 Å

c) P2_1/c, 52.0 Å³ per formula unit, relative energy 0.7 kJ/mol
   Mo: 6 O at 1.73–2.18 Å
   O: 2 Mo at 1.73–2.18 Å

d) P-1, 59.2 Å³ per formula unit, relative energy 50.3 kJ/mol
   Mo: 4 to 6 O at 1.67–2.33 Å
   O: 1 to 2 Mo at 1.67–2.33 Å

e) P1, 63.6 Å³ per formula unit, relative energy 61.9 kJ/mol
   Mo: 4 to 6 O at 1.65–2.68 Å
   O: 0 to 3 Mo at 1.65–2.68 Å, 0 to 1 O at 1.21 Å

f) Pnma, 50.0 Å³ per formula unit, relative energy 0.1 kJ/mol
   Mo: 6 O at 1.67–2.31 Å
   O: 1 to 3 Mo at 1.67–2.31 Å

---

## Crystal structures of MoO5 (±7 meV/atom)

A) P1, 77.7 Å³ per formula unit, energy above the lowest 286 meV/atom; a = 3.904 Å, b = 5.312 Å, c = 7.810 Å, α = 92.3 °, β = 90.4 °, γ = 106.2 °
   Mo: 6 to 7 O at 1.72–2.59 Å
   O: 0 to 2 Mo at 1.72–2.59 Å, 0 to 2 O at 1.41–1.43 Å

B) P2_1, 97.4 Å³ per formula unit, energy above the lowest 0 meV/atom; a = 3.939 Å, b = 6.699 Å, c = 7.392 Å, β = 92.9 °
   Mo: 5 O at 1.67–2.22 Å
   O: 0 to 2 Mo at 1.67–2.22 Å, 0 to 1 O at 1.21 Å

---

## Crystal structures of MoP

A) F-43m, 39.1 Å³ per formula unit, energy above the lowest 1044 meV/atom
   Mo: 4 P at 2.33 Å, 12 Mo at 3.81 Å
   P: 4 Mo at 2.33 Å
B) Fm-3m, 30.0 Å³ per formula unit, energy above the lowest 694 meV/atom
   Mo: 6 P at 2.47 Å, 12 Mo at 3.49 Å
   P: 6 Mo at 2.47 Å
C) P-6m2, 28.5 Å³ per formula unit, energy above the lowest 0 meV/atom
   Mo: 6 P at 2.45 Å, 8 Mo at 3.18–3.22 Å
   P: 6 Mo at 2.45 Å